## Crystal structures (computed, ±5 kJ/mol per atom)

### K3TbB2O6
Space group Pnnm (No. 58), 24 atoms in the conventional cell
Cell: a = 6.791 Å, b = 9.391 Å, c = 5.535 Å
K ×4; neighbours 9 O at 2.75–3.41 Å
K ×2; neighbours 6 O at 2.71–2.77 Å
Tb ×2; neighbours 6 O at 2.26 Å
B ×4; neighbours 3 O at 1.38 Å
O ×8; neighbours 1 B at 1.38 Å, 1 Tb at 2.28 Å, 4 K at 2.71–3.25 Å
O ×4; neighbours 1 B at 1.38 Å, 1 Tb at 2.26 Å, 4 K at 2.77–3.41 Å
Volume 176.5 Å³ per formula unit, formation energy -3209 kJ/mol

### Eu2Ni7P4
Space group Pmn2_1 (No. 31), 26 atoms in the conventional cell
Cell: a = 3.713 Å, b = 9.201 Å, c = 10.407 Å
Eu ×2; neighbours 7 P at 2.85–3.80 Å, 11 Ni at 2.98–3.27 Å, 3 Eu at 3.71–4.13 Å
Eu ×2; neighbours 6 P at 2.96–3.80 Å, 12 Ni at 3.00–3.53 Å, 3 Eu at 3.71–4.13 Å
Ni ×2; neighbours 4 P at 2.26–2.36 Å, 5 Ni at 2.42–2.67 Å, 3 Eu at 3.00–3.27 Å
Ni ×2; neighbours 3 P at 2.15–2.32 Å, 7 Ni at 2.42–2.66 Å, 2 Eu at 3.04–3.13 Å
Ni ×2; neighbours 4 P at 2.30–2.47 Å, 3 Ni at 2.50–2.68 Å, 5 Eu at 3.02–3.53 Å
Ni ×2; neighbours 4 P at 2.28–2.37 Å, 5 Ni at 2.46–2.66 Å, 3 Eu at 2.98–3.17 Å
Ni ×2; neighbours 4 P at 2.26–2.36 Å, 4 Ni at 2.59–2.63 Å, 4 Eu at 3.13–3.26 Å
Ni ×2; neighbours 3 P at 2.18–2.31 Å, 6 Ni at 2.46–2.99 Å, 3 Eu at 3.11 Å
Ni ×2; neighbours 3 P at 2.16–2.29 Å, 6 Ni at 2.50–2.99 Å, 3 Eu at 3.07–3.19 Å
P ×2; neighbours 5 Ni at 2.26–2.47 Å, 4 Eu at 2.91–2.98 Å
P ×2; neighbours 6 Ni at 2.18–2.41 Å, 3 Eu at 2.96–3.03 Å
P ×2; neighbours 7 Ni at 2.16–2.36 Å, 3 Eu at 2.90–3.80 Å
P ×2; neighbours 7 Ni at 2.15–2.37 Å, 3 Eu at 2.85–3.80 Å
Volume 177.8 Å³ per formula unit, formation energy -988 kJ/mol